# Crystal structures (computed, ±5 kJ/mol per atom)

### Cr2MoRe
Space group Immm (No. 71), 8 atoms in the conventional cell
Cell: a = 3.019 Å, b = 4.290 Å, c = 8.430 Å
Cr ×4; neighbours 4 Mo at 2.59–3.01 Å, 4 Re at 2.60–3.00 Å, 6 Cr at 2.62–3.02 Å
Re ×2; neighbours 8 Cr at 2.60–3.00 Å, 4 Mo at 2.62 Å, 2 Re at 3.02 Å
Mo ×2; neighbours 8 Cr at 2.59–3.01 Å, 4 Re at 2.62 Å, 2 Mo at 3.02 Å
Volume 54.6 Å³ per formula unit, formation energy 27 kJ/mol

---

### Cr3Mo3Si2
Space group R32 (No. 155), 24 atoms in the conventional cell
Cell: a = 6.675 Å, c = 8.169 Å
Cr ×9; neighbours 6 Mo at 2.36–2.89 Å, 4 Si at 2.60–2.65 Å, 4 Cr at 2.89 Å
Si ×6; neighbours 6 Cr at 2.60–2.65 Å, 6 Mo at 2.63–2.68 Å
Mo ×9; neighbours 6 Cr at 2.36–2.89 Å, 4 Si at 2.63–2.68 Å, 4 Mo at 2.89 Å
Volume 105.1 Å³ per formula unit, formation energy -206 kJ/mol